# Crystal structures (calculated, ±6 kJ/mol per atom)

### CaRuN2
Space group R-3m (No. 166), 12 atoms in the conventional cell
Cell: a = 3.177 Å, c = 15.516 Å
Ca ×3 at 0.6667 0.3333 0.3333; neighbours 6 N at 2.39 Å
Ru ×3 at 0.0000 0.0000 0.5000; neighbours 6 N at 2.12 Å
N ×6 at 0.3333 0.6667 0.4321; neighbours 3 Ru at 2.12 Å, 3 Ca at 2.39 Å
Volume 45.2 Å³ per formula unit, formation energy -84 kJ/mol

---

### Lu3Th
Space group P6_3/mmc (No. 194), 8 atoms in the conventional cell
Cell: a = 7.060 Å, c = 5.622 Å
Lu ×6 at 0.3322 0.1661 0.7500; neighbours 8 Lu at 3.47–3.54 Å, 4 Th at 3.48–3.53 Å
Th ×2 at 0.6667 0.3333 0.2500; neighbours 12 Lu at 3.48–3.53 Å, 6 Th at 4.95 Å
Volume 121.3 Å³ per formula unit, formation energy 3 kJ/mol

---

### Ca2CuS2O2
Space group P4/mmm (No. 123), 7 atoms in the conventional cell
Cell: a = 3.823 Å, c = 7.693 Å
Ca ×2 at 0.0000 0.0000 0.7049; neighbours 4 O at 2.48 Å, 4 S at 2.96 Å
Cu ×1 at 0.5000 0.5000 0.5000; neighbours 4 O at 1.91 Å, 2 S at 2.79 Å
S ×2 at 0.5000 0.5000 0.8629; neighbours 1 S at 2.11 Å, 1 Cu at 2.79 Å, 4 Ca at 2.96 Å
O ×2 at 0.5000 0.0000 0.5000; neighbours 2 Cu at 1.91 Å, 4 Ca at 2.48 Å
Volume 112.5 Å³ per formula unit, formation energy -1248 kJ/mol

---

### MgAu5
Space group R32 (No. 155), 18 atoms in the conventional cell
Cell: a = 4.965 Å, c = 14.125 Å
Mg ×3 at 0.0000 0.0000 0.5000; neighbours 12 Au at 2.87 Å
Au ×9 at 0.6667 0.0006 0.3333; neighbours 10 Au at 2.86–2.89 Å, 2 Mg at 2.88 Å
Au ×6 at 0.3333 0.6667 0.4987; neighbours 9 Au at 2.86–2.89 Å, 3 Mg at 2.87 Å
Volume 100.5 Å³ per formula unit, formation energy -130 kJ/mol

---

### Sr3CoTaO7
Space group I4_1cd (No. 110), 96 atoms in the conventional cell
Cell: a = 5.448 Å, c = 43.000 Å
Sr ×8 at 0.5000 0.0000 0.5081; neighbours 10 O at 2.57–2.88 Å
Sr ×8 at 0.0000 0.0000 0.6530; neighbours 9 O at 2.32–3.14 Å
Sr ×8 at 0.5000 0.0000 0.5903; neighbours 9 O at 2.65–2.76 Å
Ta ×8 at 0.5000 0.0000 0.7023; neighbours 6 O at 1.89–2.05 Å
Co ×8 at 0.0000 0.5000 0.8018; neighbours 6 O at 1.85–2.38 Å
O ×8 at 0.0000 0.0000 0.5989; neighbours 1 Co at 2.03 Å, 5 Sr at 2.32–2.75 Å
O ×8 at 0.5000 0.0000 0.6546; neighbours 1 Ta at 2.05 Å, 5 Sr at 2.73–2.76 Å
O ×8 at 0.5000 0.0000 0.7464; neighbours 1 Ta at 1.89 Å, 1 Co at 2.38 Å, 4 Sr at 2.77 Å
O ×16 at 0.2381 0.2398 0.5479; neighbours 2 Co at 1.85–2.02 Å, 4 Sr at 2.57–2.66 Å
O ×16 at 0.3071 0.6926 0.7009; neighbours 2 Ta at 1.98 Å, 3 Sr at 2.54–3.14 Å
Volume 159.5 Å³ per formula unit, formation energy -3316 kJ/mol

---

### Er2SO2
Space group P-3m1 (No. 164), 5 atoms in the conventional cell
Cell: a = 3.744 Å, c = 6.515 Å
Er ×2 at 0.6667 0.3333 0.7181; neighbours 4 O at 2.24–2.27 Å, 3 S at 2.84 Å
S ×1 at 0.0000 0.0000 0.0000; neighbours 6 Er at 2.84 Å
O ×2 at 0.6667 0.3333 0.3704; neighbours 4 Er at 2.24–2.27 Å
Volume 79.1 Å³ per formula unit, formation energy -1715 kJ/mol

---

### Mn12O7F17
Space group P1 (No. 1), 36 atoms in the conventional cell
Cell: a = 4.737 Å, b = 5.746 Å, c = 15.274 Å, α = 89.34 °, β = 88.41 °, γ = 87.44 °
Mn ×1 at 0.9820 0.8816 0.4154; neighbours 2 O at 1.85–1.88 Å, 4 F at 1.96–2.18 Å
Mn ×1 at 0.0069 0.1803 0.2460; neighbours 2 O at 1.86–1.91 Å, 4 F at 1.98–2.15 Å
Mn ×1 at 0.9966 0.8501 0.0755; neighbours 2 O at 1.84 Å, 4 F at 1.99–2.19 Å
Mn ×1 at 0.9870 0.8093 0.7546; neighbours 5 F at 2.04–2.22 Å, 1 O at 2.10 Å
Mn ×1 at 0.9811 0.1365 0.5839; neighbours 2 O at 1.84–1.87 Å, 4 F at 1.94–2.15 Å
Mn ×1 at 0.9792 0.1441 0.9116; neighbours 2 O at 1.87 Å, 4 F at 1.97–2.15 Å
Mn ×1 at 0.5092 0.6206 0.5849; neighbours 5 F at 2.03–2.21 Å, 1 O at 2.13 Å
Mn ×1 at 0.5165 0.6874 0.9289; neighbours 3 F at 2.00–2.12 Å, 2 O at 2.02–2.05 Å
Mn ×1 at 0.5213 0.7210 0.2566; neighbours 4 F at 2.05–2.13 Å, 2 O at 2.10–2.54 Å
Mn ×1 at 0.4505 0.3744 0.0906; neighbours 2 O at 1.81–1.89 Å, 4 F at 1.98–2.18 Å
Mn ×1 at 0.5220 0.3343 0.4147; neighbours 1 O at 2.03 Å, 5 F at 2.03–2.30 Å
Mn ×1 at 0.5287 0.3011 0.7518; neighbours 2 O at 1.84–1.87 Å, 4 F at 2.00–2.26 Å
O ×1 at 0.8010 0.9511 0.3094; neighbours 3 Mn at 1.88–2.10 Å
O ×1 at 0.8079 0.9023 0.9727; neighbours 3 Mn at 1.84–2.02 Å
O ×1 at 0.7868 0.1105 0.4796; neighbours 3 Mn at 1.85–2.03 Å
O ×1 at 0.7669 0.0985 0.8115; neighbours 3 Mn at 1.84–2.10 Å
O ×1 at 0.7307 0.3327 0.6454; neighbours 3 Mn at 1.84–2.13 Å
O ×1 at 0.2526 0.6240 0.0347; neighbours 3 Mn at 1.84–2.05 Å
O ×1 at 0.2571 0.3866 0.1948; neighbours 3 Mn at 1.81–2.54 Å
F ×1 at 0.7771 0.8408 0.6396; neighbours 3 Mn at 2.03–2.15 Å
F ×1 at 0.7529 0.1260 0.1341; neighbours 3 Mn at 2.09–2.15 Å
F ×1 at 0.7230 0.6361 0.1400; neighbours 3 Mn at 2.05–2.18 Å
F ×1 at 0.7582 0.4251 0.3016; neighbours 3 Mn at 1.98–2.11 Å
F ×1 at 0.7332 0.6192 0.4665; neighbours 3 Mn at 2.07–2.13 Å
F ×1 at 0.7261 0.5775 0.8148; neighbours 3 Mn at 2.05–2.13 Å
F ×1 at 0.7062 0.3828 0.9858; neighbours 3 Mn at 1.98–2.15 Å
F ×1 at 0.2550 0.6513 0.3648; neighbours 3 Mn at 1.96–2.30 Å
F ×1 at 0.2577 0.3778 0.5263; neighbours 3 Mn at 2.10–2.12 Å
F ×1 at 0.2551 0.3441 0.8536; neighbours 2 Mn at 1.97–2.01 Å
F ×1 at 0.2833 0.5603 0.7030; neighbours 3 Mn at 2.00–2.10 Å
F ×1 at 0.2124 0.9088 0.1821; neighbours 3 Mn at 1.99–2.13 Å
F ×1 at 0.2182 0.8803 0.5231; neighbours 3 Mn at 2.02–2.21 Å
F ×1 at 0.2568 0.1306 0.3513; neighbours 3 Mn at 2.03–2.18 Å
F ×1 at 0.2239 0.1370 0.0145; neighbours 3 Mn at 1.98–2.19 Å
F ×1 at 0.2519 0.8764 0.8537; neighbours 3 Mn at 2.00–2.15 Å
F ×1 at 0.2246 0.0795 0.6827; neighbours 3 Mn at 1.94–2.26 Å
Volume 415.1 Å³ per formula unit, formation energy -8867 kJ/mol

---

### Cs2P3Se6
Space group P2_1/c (No. 14), 44 atoms in the conventional cell
Cell: a = 10.810 Å, b = 10.523 Å, c = 15.028 Å, β = 126.58 °
Cs ×4 at 0.2440 0.9984 0.7536; neighbours 12 Se at 3.69–4.36 Å
Cs ×4 at 0.6520 0.9996 0.6763; neighbours 10 Se at 3.61–4.70 Å
P ×4 at 0.0015 0.9508 0.9353; neighbours 1 P at 2.22 Å, 2 Se at 2.28–2.31 Å
P ×4 at 0.1469 0.6821 0.9426; neighbours 3 Se at 2.13–2.28 Å, 1 P at 2.27 Å
P ×4 at 0.3618 0.6995 0.5558; neighbours 3 Se at 2.13–2.30 Å, 1 P at 2.27 Å
Se ×4 at 0.2032 0.4879 0.9904; neighbours 1 P at 2.13 Å, 4 Cs at 3.66–3.96 Å
Se ×4 at 0.5016 0.7877 0.9989; neighbours 1 P at 2.14 Å, 4 Cs at 3.70–3.78 Å
Se ×4 at 0.2550 0.4996 0.5140; neighbours 2 P at 2.30 Å, 3 Cs at 3.85–4.36 Å
Se ×4 at 0.0362 0.7360 0.7744; neighbours 1 P at 2.13 Å, 4 Cs at 3.69–4.45 Å
Se ×4 at 0.0130 0.7448 0.5049; neighbours 2 P at 2.28 Å, 3 Cs at 4.02–4.70 Å
Se ×4 at 0.4712 0.7459 0.7257; neighbours 1 P at 2.13 Å, 4 Cs at 3.61–3.90 Å
Volume 343.2 Å³ per formula unit, formation energy -655 kJ/mol